## Relaxed crystal structure (calculated, ±0.7 kcal/mol per atom)

### Li7CuAs4ClO14
Space group Cc (No. 9), 108 atoms in the conventional cell
Cell: a = 10.148 Å, b = 8.395 Å, c = 14.866 Å, β = 92.56 °
Li ×4 at 0.2171 0.8236 0.1865; neighbours 4 O at 2.02–2.43 Å, 1 Cl at 2.62 Å
Li ×4 at 0.5886 0.8138 0.1778; neighbours 4 O at 1.90–2.28 Å, 1 Cl at 2.35 Å
Li ×4 at 0.0756 0.0473 0.5151; neighbours 3 O at 1.92–1.95 Å, 1 Cl at 2.37 Å
Li ×4 at 0.4275 0.0827 0.2018; neighbours 3 O at 1.86–2.00 Å, 1 Cl at 2.50 Å
Li ×4 at 0.3454 0.7301 0.0187; neighbours 3 O at 1.97–2.06 Å
Li ×4 at 0.7885 0.7967 0.9986; neighbours 4 O at 1.95–2.19 Å, 1 Cl at 2.49 Å
Li ×4 at 0.2150 0.1101 0.3430; neighbours 4 O at 2.02–2.26 Å
Cu ×4 at 0.7018 0.9999 0.3354; neighbours 5 O at 1.93–2.20 Å
As ×4 at 0.8840 0.0114 0.1704; neighbours 4 O at 1.66–1.73 Å
As ×4 at 0.5697 0.0723 0.0189; neighbours 4 O at 1.64–1.75 Å
As ×4 at 0.5149 0.3353 0.3399; neighbours 4 O at 1.66–1.79 Å
As ×4 at 0.4190 0.8198 0.3448; neighbours 4 O at 1.65–1.76 Å
Cl ×4 at 0.2119 0.1081 0.1148; neighbours 5 Li at 2.35–2.62 Å
O ×4 at 0.7510 0.9371 0.2169; neighbours 1 As at 1.67 Å, 1 Cu at 1.93 Å, 1 Li at 2.01 Å
O ×4 at 0.6538 0.2418 0.0336; neighbours 1 As at 1.67 Å, 3 Li at 1.95–2.43 Å
O ×4 at 0.6513 0.0559 0.4560; neighbours 1 As at 1.67 Å, 1 Cu at 1.94 Å, 1 Li at 1.95 Å
O ×4 at 0.5777 0.8090 0.3172; neighbours 1 As at 1.68 Å, 1 Cu at 2.05 Å, 2 Li at 2.08–2.20 Å
O ×4 at 0.5717 0.1865 0.2770; neighbours 1 As at 1.68 Å, 2 Li at 2.00–2.34 Å, 1 Cu at 2.20 Å
O ×4 at 0.5154 0.9859 0.1088; neighbours 1 As at 1.64 Å, 2 Li at 1.86–1.90 Å
O ×4 at 0.5109 0.4761 0.2497; neighbours 2 As at 1.73–1.79 Å
O ×4 at 0.3832 0.7081 0.1558; neighbours 1 As at 1.67 Å, 3 Li at 2.02–2.28 Å
O ×4 at 0.9116 0.9241 0.0730; neighbours 1 As at 1.66 Å, 2 Li at 1.92–1.95 Å
O ×4 at 0.4224 0.8912 0.4561; neighbours 2 As at 1.75 Å, 1 Li at 2.19 Å
O ×4 at 0.8519 0.1451 0.3646; neighbours 1 As at 1.65 Å, 1 Cu at 1.98 Å, 1 Li at 2.18 Å
O ×4 at 0.3723 0.2882 0.3858; neighbours 1 As at 1.67 Å, 2 Li at 2.01–2.26 Å
O ×4 at 0.3309 0.9493 0.2830; neighbours 1 As at 1.66 Å, 3 Li at 1.94–2.09 Å
O ×4 at 0.1194 0.9320 0.4093; neighbours 1 As at 1.66 Å, 2 Li at 1.92–2.06 Å
Volume 316.3 Å³ per formula unit, formation energy -1153 kcal/mol